Relaxed crystal structure (computed, machine-learned potential, ±0.05 eV per atom)

Rb2MgCu4H5S4O20
Space group P1 (No. 1), 36 atoms in the conventional cell
Cell: a = 6.281 Å, b = 7.966 Å, c = 9.138 Å, α = 65.15 °, β = 89.24 °, γ = 88.55 °
Rb ×1; neighbours 10 O at 2.80–3.27 Å
Rb ×1; neighbours 11 O at 2.73–3.67 Å
Mg ×1; neighbours 4 O at 1.89–2.01 Å
Cu ×1; neighbours 5 O at 1.88–2.47 Å
Cu ×1; neighbours 4 O at 2.01–2.28 Å
Cu ×1; neighbours 6 O at 1.92–2.33 Å
Cu ×1; neighbours 5 O at 1.90–2.32 Å
H ×1; neighbours 1 O at 0.98 Å
H ×1; neighbours 1 O at 0.97 Å
H ×1; neighbours 1 O at 1.01 Å
H ×1; neighbours 1 O at 0.97 Å
H ×1; neighbours 1 O at 0.97 Å
S ×1; neighbours 4 O at 1.47 Å
S ×1; neighbours 4 O at 1.45–1.51 Å
S ×1; neighbours 4 O at 1.45–1.49 Å
S ×1; neighbours 4 O at 1.45–1.50 Å
O ×1; neighbours 1 S at 1.49 Å, 1 Cu at 1.95 Å, 1 Rb at 2.80 Å
O ×1; neighbours 1 S at 1.47 Å, 1 Cu at 2.01 Å, 1 Rb at 2.89 Å
O ×1; neighbours 1 S at 1.47 Å, 2 Cu at 2.04–2.47 Å, 1 Rb at 2.94 Å
O ×1; neighbours 1 S at 1.48 Å, 1 Mg at 1.94 Å, 3 Rb at 3.26–3.67 Å
O ×1; neighbours 1 H at 0.98 Å, 2 Cu at 1.88–2.28 Å, 1 Mg at 1.89 Å
O ×1; neighbours 2 H at 0.97–1.01 Å, 2 Cu at 1.98–2.12 Å
O ×1; neighbours 1 S at 1.45 Å, 2 Rb at 3.26 Å
O ×1; neighbours 1 S at 1.47 Å, 1 Cu at 2.11 Å, 1 Rb at 2.93 Å
O ×1; neighbours 1 S at 1.51 Å, 1 Mg at 2.01 Å, 1 Rb at 2.85 Å
O ×1; neighbours 1 S at 1.50 Å, 1 Mg at 1.99 Å, 1 Rb at 3.04 Å
O ×1; neighbours 1 S at 1.47 Å, 1 Cu at 2.06 Å, 1 Rb at 2.73 Å
O ×1; neighbours 1 S at 1.49 Å, 2 Cu at 2.32 Å, 1 Rb at 2.79 Å
O ×1; neighbours 1 S at 1.50 Å, 1 Cu at 1.98 Å, 1 Rb at 2.76 Å
O ×1; neighbours 1 S at 1.45 Å, 2 Rb at 2.76–3.07 Å
O ×1; neighbours 1 H at 0.97 Å, 2 Cu at 1.93 Å
O ×1; neighbours 1 H at 0.97 Å, 2 Cu at 1.90 Å
O ×1; neighbours 1 S at 1.45 Å, 2 Rb at 2.86–3.11 Å
O ×1; neighbours 1 S at 1.47 Å, 1 Cu at 2.33 Å, 1 Rb at 2.92 Å
O ×1; neighbours 1 S at 1.47 Å, 1 Cu at 2.06 Å, 1 Rb at 2.91 Å
O ×1; neighbours 1 S at 1.49 Å, 1 Cu at 2.11 Å, 1 Rb at 2.88 Å
Volume 414.7 Å³ per formula unit, formation energy -55.10 eV per formula unit


Relaxed crystal structures (±5 kJ/mol per atom)

Y2In3Pb3
Space group Pmmm (No. 47), 8 atoms in the conventional cell
Cell: a = 4.642 Å, b = 4.863 Å, c = 9.058 Å
Y ×2 at 0.0000 0.5000 0.7507; neighbours 6 Pb at 3.24–3.33 Å, 6 In at 3.32–3.36 Å, 4 Y at 4.52–4.64 Å
In ×2 at 0.5000 0.0000 0.7573; neighbours 2 In at 3.20 Å, 6 Pb at 3.28–3.37 Å, 4 Y at 3.36 Å
In ×1 at 0.0000 0.0000 0.0000; neighbours 4 In at 3.20 Å, 4 Y at 3.32 Å, 4 Pb at 3.36 Å
Pb ×1 at 0.0000 0.0000 0.5000; neighbours 4 In at 3.29 Å, 4 Y at 3.33 Å, 4 Pb at 3.36 Å
Pb ×1 at 0.5000 0.5000 0.0000; neighbours 4 Y at 3.24 Å, 8 In at 3.28–3.36 Å
Pb ×1 at 0.5000 0.5000 0.5000; neighbours 4 Y at 3.25 Å, 4 Pb at 3.36 Å, 4 In at 3.37 Å
Volume 204.5 Å³ per formula unit, formation energy -344 kJ/mol

ReH8N2Br6
Space group Fm-3m (No. 225), 68 atoms in the conventional cell
Cell: a = 10.296 Å
Re ×4 at 0.5000 0.5000 0.0000; neighbours 6 Br at 2.51 Å
H ×32 at 0.3074 0.1926 0.1926; neighbours 1 N at 1.02 Å
Br ×24 at 0.5000 0.5000 0.7567; neighbours 1 Re at 2.51 Å
N ×8 at 0.2500 0.2500 0.2500; neighbours 4 H at 1.02 Å
Volume 272.9 Å³ per formula unit, formation energy -869 kJ/mol

MgV6H6O18
Space group P1 (No. 1), 31 atoms in the conventional cell
Cell: a = 5.071 Å, b = 7.398 Å, c = 8.473 Å, α = 89.91 °, β = 89.67 °, γ = 81.99 °
Mg ×1 at 0.2892 0.5254 0.7420; neighbours 6 O at 2.02–2.25 Å
V ×1 at 0.5622 0.1905 0.4480; neighbours 6 O at 1.63–2.70 Å
V ×1 at 0.4525 0.8186 0.9558; neighbours 5 O at 1.59–2.12 Å
V ×1 at 0.4496 0.8203 0.5237; neighbours 5 O at 1.58–2.11 Å
V ×1 at 0.5686 0.1863 0.0348; neighbours 6 O at 1.62–2.62 Å
V ×1 at 0.0535 0.0996 0.2401; neighbours 6 O at 1.61–2.31 Å
V ×1 at 0.9544 0.9070 0.7378; neighbours 6 O at 1.61–2.44 Å
H ×1 at 0.9614 0.6122 0.1833; neighbours 1 O at 0.97 Å
H ×1 at 0.3102 0.4110 0.2399; neighbours 1 O at 1.01 Å
H ×1 at 0.0561 0.6287 0.3523; neighbours 1 O at 0.97 Å
H ×1 at 0.9780 0.2949 0.7236; neighbours 1 O at 0.98 Å
H ×1 at 0.7380 0.5977 0.7387; neighbours 1 O at 0.98 Å
H ×1 at 0.9293 0.3790 0.8892; neighbours 1 O at 0.98 Å
O ×1 at 0.3149 0.0111 0.4016; neighbours 3 V at 1.81–1.99 Å
O ×1 at 0.6883 0.9901 0.9014; neighbours 3 V at 1.87–1.97 Å
O ×1 at 0.6862 0.9907 0.5768; neighbours 3 V at 1.87–1.97 Å
O ×1 at 0.3209 0.0089 0.0802; neighbours 3 V at 1.81–1.98 Å
O ×1 at 0.8595 0.2572 0.4027; neighbours 2 V at 1.69–1.97 Å
O ×1 at 0.1561 0.7395 0.8919; neighbours 2 V at 1.78–1.99 Å, 1 Mg at 2.07 Å
O ×1 at 0.1520 0.7338 0.5863; neighbours 2 V at 1.80–1.98 Å, 1 Mg at 2.08 Å
O ×1 at 0.8686 0.2579 0.0750; neighbours 2 V at 1.72–1.98 Å
O ×1 at 0.3919 0.2784 0.2399; neighbours 1 H at 1.01 Å, 3 V at 2.03–2.31 Å
O ×1 at 0.6068 0.7088 0.7378; neighbours 1 H at 0.98 Å, 3 V at 2.11–2.44 Å, 1 Mg at 2.25 Å
O ×1 at 0.8337 0.9620 0.2369; neighbours 3 V at 1.61–2.70 Å
O ×1 at 0.1453 0.0632 0.7331; neighbours 1 V at 1.61 Å
O ×1 at 0.4184 0.3458 0.5689; neighbours 1 V at 1.63 Å, 1 Mg at 2.02 Å
O ×1 at 0.6127 0.6610 0.0591; neighbours 1 V at 1.59 Å
O ×1 at 0.6046 0.6663 0.4154; neighbours 1 V at 1.58 Å
O ×1 at 0.4315 0.3429 0.9154; neighbours 1 V at 1.62 Å, 1 Mg at 2.06 Å
O ×1 at 0.1210 0.5987 0.2468; neighbours 2 H at 0.97 Å
O ×1 at 0.9471 0.4124 0.7778; neighbours 2 H at 0.98 Å, 1 Mg at 2.05 Å
Volume 314.7 Å³ per formula unit, formation energy -6134 kJ/mol

Tm2HgTl
Space group Fm-3m (No. 225), 16 atoms in the conventional cell
Cell: a = 7.348 Å
Tm ×8 at 0.7500 0.7500 0.2500; neighbours 4 Tl at 3.18 Å, 4 Hg at 3.18 Å, 6 Tm at 3.67 Å
Tl ×4 at 0.0000 0.0000 0.0000; neighbours 8 Tm at 3.18 Å
Hg ×4 at 0.0000 0.5000 0.0000; neighbours 8 Tm at 3.18 Å
Volume 99.2 Å³ per formula unit, formation energy -212 kJ/mol

CaRh2O4
Space group Pnma (No. 62), 28 atoms in the conventional cell
Cell: a = 8.995 Å, b = 3.090 Å, c = 10.734 Å
Ca ×4 at 0.2648 0.7500 0.1615; neighbours 8 O at 2.36–2.51 Å
Rh ×4 at 0.0900 0.2500 0.4019; neighbours 6 O at 2.02–2.08 Å
Rh ×4 at 0.4468 0.7500 0.3843; neighbours 6 O at 2.03–2.07 Å
O ×4 at 0.0880 0.2500 0.0732; neighbours 3 Rh at 2.05 Å, 2 Ca at 2.41 Å
O ×4 at 0.4622 0.2500 0.7887; neighbours 3 Rh at 2.02 Å, 2 Ca at 2.46–2.51 Å
O ×4 at 0.3812 0.2500 0.0273; neighbours 3 Rh at 2.03–2.07 Å, 2 Ca at 2.36 Å
O ×4 at 0.1940 0.7500 0.8326; neighbours 3 Rh at 2.07 Å, 2 Ca at 2.43 Å
Volume 74.6 Å³ per formula unit, formation energy -1124 kJ/mol

BaV2P4O14
Space group C2/c (No. 15), 84 atoms in the conventional cell
Cell: a = 10.604 Å, b = 10.390 Å, c = 9.650 Å, β = 102.71 °
Ba ×4 at 0.2500 0.7500 0.0000; neighbours 12 O at 2.79–3.31 Å
V ×4 at 0.0000 0.0000 0.5000; neighbours 6 O at 1.97–2.04 Å
V ×4 at 0.0000 0.5499 0.2500; neighbours 6 O at 1.95–2.06 Å
P ×8 at 0.7196 0.4561 0.2998; neighbours 4 O at 1.51–1.61 Å
P ×8 at 0.9406 0.3102 0.4419; neighbours 4 O at 1.51–1.59 Å
O ×8 at 0.6287 0.4172 0.1634; neighbours 1 P at 1.51 Å, 1 V at 2.04 Å, 1 Ba at 2.84 Å
O ×8 at 0.8173 0.5600 0.2899; neighbours 1 P at 1.51 Å, 1 V at 2.06 Å, 1 Ba at 3.03 Å
O ×8 at 0.6544 0.4894 0.4192; neighbours 1 P at 1.51 Å, 1 V at 1.97 Å, 1 Ba at 2.94 Å
O ×8 at 0.8013 0.3257 0.3410; neighbours 2 P at 1.59–1.61 Å, 1 Ba at 3.31 Å
O ×8 at 0.9331 0.6677 0.0940; neighbours 1 P at 1.51 Å, 1 V at 1.95 Å
O ×8 at 0.0341 0.5982 0.8920; neighbours 1 P at 1.53 Å, 1 V at 2.04 Å, 1 Ba at 2.79 Å
O ×8 at 0.9793 0.8262 0.9156; neighbours 1 P at 1.51 Å, 1 V at 1.97 Å, 1 Ba at 2.92 Å
Volume 259.3 Å³ per formula unit, formation energy -5550 kJ/mol